# Crystal structure (calculated, machine-learned potential, ±0.05 eV per atom)

VCrAs2
Space group Pmc2_1 (No. 26), 8 atoms in the conventional cell
Cell: a = 3.435 Å, b = 6.200 Å, c = 5.688 Å
V ×2 at 0.5000 0.0572 0.4933; neighbours 6 As at 2.43–2.63 Å, 4 V at 2.93–3.43 Å, 2 Cr at 2.96 Å
Cr ×2 at 0.0000 0.4453 0.5071; neighbours 6 As at 2.43–2.59 Å, 4 Cr at 2.92–3.43 Å, 2 V at 2.96 Å
As ×2 at 0.5000 0.6711 0.3015; neighbours 2 V at 2.43–2.63 Å, 4 Cr at 2.51 Å
As ×2 at 0.0000 0.8242 0.6981; neighbours 2 Cr at 2.43–2.59 Å, 4 V at 2.51–2.53 Å
Volume 60.6 Å³ per formula unit, formation energy −1.72 eV per formula unit


# Crystal structure (±3 kJ/mol per atom)

### VOF
Space group Pnma (No. 62), 12 atoms in the conventional cell
Cell: a = 9.801 Å, b = 3.211 Å, c = 3.704 Å
V ×4 at 0.8990 0.7500 0.7631; neighbours 4 O at 1.98–2.02 Å, 3 F at 2.10–2.12 Å
O ×4 at 0.0234 0.2500 0.7435; neighbours 4 V at 1.98–2.02 Å
F ×4 at 0.7782 0.2500 0.9366; neighbours 3 V at 2.10–2.12 Å
Volume 29.1 Å³ per formula unit, formation energy −810 kJ/mol